# Crystal structures (calculated, from a machine-learned potential, ±0.7 kcal/mol per atom)

SrLaDySnO6
Space group F-43m (No. 216), 40 atoms in the conventional cell
Cell: a = 8.333 Å
Sr ×4 at 0.0000 0.5000 0.0000; neighbours 12 O at 2.95 Å
La ×4 at 0.0000 0.5000 0.5000; neighbours 12 O at 2.95 Å
Dy ×4 at 0.2500 0.2500 0.7500; neighbours 6 O at 2.16 Å
Sn ×4 at 0.7500 0.7500 0.2500; neighbours 6 O at 2.01 Å
O ×24 at 0.0091 0.2500 0.2500; neighbours 1 Sn at 2.01 Å, 1 Dy at 2.16 Å, 2 La at 2.95 Å, 2 Sr at 2.95 Å
Volume 144.6 Å³ per formula unit, formation energy -700 kcal/mol

SrReO3
Space group Pm-3m (No. 221), 5 atoms in the conventional cell
Cell: a = 3.953 Å
Sr ×1 at 0.5000 0.5000 0.5000; neighbours 12 O at 2.80 Å
Re ×1 at 0.0000 0.0000 0.0000; neighbours 6 O at 1.98 Å
O ×3 at 0.0000 0.0000 0.5000; neighbours 2 Re at 1.98 Å, 4 Sr at 2.80 Å
Volume 61.8 Å³ per formula unit, formation energy -258 kcal/mol

LiCeW2O8
Space group P-1 (No. 2), 24 atoms in the conventional cell
Cell: a = 7.072 Å, b = 7.338 Å, c = 7.486 Å, α = 114.30 °, β = 115.63 °, γ = 90.93 °
Li ×2 at 0.2598 0.6751 0.0104; neighbours 4 O at 1.92–2.34 Å
Ce ×2 at 0.1802 0.2852 0.4555; neighbours 8 O at 2.40–2.56 Å
W ×2 at 0.2561 0.2953 0.0261; neighbours 6 O at 1.78–2.15 Å
W ×2 at 0.6437 0.1017 0.2851; neighbours 6 O at 1.75–2.28 Å
O ×2 at 0.1813 0.3656 0.8077; neighbours 1 W at 1.78 Å, 1 Li at 2.04 Å, 1 Ce at 2.45 Å
O ×2 at 0.4425 0.5358 0.2494; neighbours 1 W at 1.80 Å, 1 Li at 2.34 Å, 1 Ce at 2.47 Å
O ×2 at 0.8624 0.0084 0.1977; neighbours 2 W at 1.96–2.03 Å, 1 Ce at 2.40 Å
O ×2 at 0.7047 0.0123 0.4826; neighbours 1 W at 1.75 Å, 1 Ce at 2.49 Å
O ×2 at 0.1798 0.6442 0.5643; neighbours 1 W at 1.81 Å, 2 Ce at 2.42–2.56 Å
O ×2 at 0.4838 0.8262 0.0096; neighbours 1 Li at 1.92 Å, 3 W at 2.02–2.28 Å
O ×2 at 0.0365 0.3033 0.0866; neighbours 1 W at 1.79 Å, 1 Li at 1.93 Å, 1 Ce at 2.56 Å
O ×2 at 0.3826 0.1693 0.2554; neighbours 2 W at 1.86–2.15 Å, 1 Ce at 2.42 Å
Volume 155.1 Å³ per formula unit, formation energy -747 kcal/mol

MgCo2P2O8F2
Space group P1 (No. 1), 15 atoms in the conventional cell
Cell: a = 5.150 Å, b = 5.187 Å, c = 7.152 Å, α = 105.16 °, β = 106.78 °, γ = 102.64 °
Mg ×1 at 0.3267 0.6697 0.7077; neighbours 1 F at 1.94 Å, 5 O at 2.11–2.25 Å
Co ×1 at 0.0041 0.0102 0.0106; neighbours 4 O at 1.82–2.06 Å, 2 F at 1.90–2.00 Å
Co ×1 at 0.9990 0.0059 0.4898; neighbours 4 O at 1.81–2.07 Å, 2 F at 1.90–2.02 Å
P ×1 at 0.3334 0.6726 0.2594; neighbours 4 O at 1.51–1.54 Å
P ×1 at 0.6828 0.3312 0.7393; neighbours 4 O at 1.53–1.56 Å
O ×1 at 0.6641 0.0927 0.8284; neighbours 1 P at 1.53 Å, 1 Co at 2.06 Å, 1 Mg at 2.25 Å
O ×1 at 0.7166 0.6227 0.8903; neighbours 1 P at 1.55 Å, 1 Co at 2.01 Å, 1 Mg at 2.16 Å
O ×1 at 0.9273 0.3564 0.6555; neighbours 1 P at 1.54 Å, 1 Co at 2.07 Å, 1 Mg at 2.19 Å
O ×1 at 0.3852 0.2757 0.5733; neighbours 1 P at 1.56 Å, 1 Co at 1.98 Å, 1 Mg at 2.14 Å
O ×1 at 0.2458 0.3701 0.1122; neighbours 1 P at 1.53 Å, 1 Co at 1.82 Å
O ×1 at 0.1708 0.7007 0.4101; neighbours 1 P at 1.54 Å, 1 Co at 2.01 Å, 1 Mg at 2.11 Å
O ×1 at 0.6469 0.7535 0.4044; neighbours 1 P at 1.54 Å, 1 Co at 1.81 Å
O ×1 at 0.2951 0.8541 0.1255; neighbours 1 P at 1.51 Å, 1 Co at 1.94 Å
F ×1 at 0.1099 0.9257 0.7579; neighbours 1 Mg at 1.94 Å, 2 Co at 2.00 Å
F ×1 at 0.8851 0.0893 0.2412; neighbours 2 Co at 1.90 Å
Volume 167.3 Å³ per formula unit, formation energy -780 kcal/mol

---

# Crystal structures (±5 kJ/mol per atom)

### CaLuPd2
Space group Fm-3m (No. 225), 16 atoms in the conventional cell
Cell: a = 6.870 Å
Ca ×4 at 0.5000 0.0000 0.0000; neighbours 8 Pd at 2.97 Å, 6 Lu at 3.44 Å
Lu ×4 at 0.5000 0.0000 0.5000; neighbours 8 Pd at 2.97 Å, 6 Ca at 3.44 Å
Pd ×8 at 0.7500 0.7500 0.2500; neighbours 4 Lu at 2.97 Å, 4 Ca at 2.97 Å, 6 Pd at 3.44 Å
Volume 81.1 Å³ per formula unit, formation energy -292 kJ/mol

---

### KNa7V8O24
Space group P1 (No. 1), 40 atoms in the conventional cell
Cell: a = 7.483 Å, b = 7.533 Å, c = 7.676 Å, α = 89.97 °, β = 89.89 °, γ = 89.52 °
K ×1 at 0.5038 0.5039 0.5033; neighbours 12 O at 2.66–2.82 Å
Na ×1 at 0.0026 0.5023 0.5201; neighbours 11 O at 2.36–3.03 Å
Na ×1 at 0.0089 0.4967 0.9988; neighbours 12 O at 2.35–3.02 Å
Na ×1 at 0.4933 0.4932 0.0015; neighbours 11 O at 2.39–2.95 Å
Na ×1 at 0.0085 0.0004 0.5008; neighbours 11 O at 2.36–2.97 Å
Na ×1 at 0.0025 0.9986 0.0041; neighbours 12 O at 2.51–2.75 Å
Na ×1 at 0.5190 0.0030 0.5038; neighbours 12 O at 2.36–3.05 Å
Na ×1 at 0.4997 0.9978 0.0264; neighbours 10 O at 2.34–2.91 Å
V ×1 at 0.7770 0.7657 0.2713; neighbours 6 O at 1.69–2.17 Å
V ×1 at 0.7221 0.7369 0.7786; neighbours 6 O at 1.68–2.27 Å
V ×1 at 0.2604 0.7729 0.2747; neighbours 6 O at 1.69–2.19 Å
V ×1 at 0.2311 0.7320 0.7779; neighbours 6 O at 1.69–2.23 Å
V ×1 at 0.7618 0.2702 0.2129; neighbours 6 O at 1.70–2.25 Å
V ×1 at 0.7782 0.2320 0.7232; neighbours 6 O at 1.70–2.18 Å
V ×1 at 0.2647 0.2688 0.2729; neighbours 6 O at 1.69–2.21 Å
V ×1 at 0.2722 0.2212 0.7690; neighbours 6 O at 1.69–2.23 Å
O ×1 at 0.7180 0.4932 0.2215; neighbours 2 V at 1.71–2.14 Å, 2 Na at 2.39–2.77 Å, 1 K at 2.69 Å
O ×1 at 0.7282 0.5108 0.7747; neighbours 2 V at 1.70–2.17 Å, 3 Na at 2.48–2.83 Å, 1 K at 2.68 Å
O ×1 at 0.2658 0.4892 0.2200; neighbours 2 V at 1.71–2.18 Å, 3 Na at 2.39–3.03 Å, 1 K at 2.82 Å
O ×1 at 0.2685 0.5079 0.7665; neighbours 2 V at 1.71–2.16 Å, 3 Na at 2.47–2.75 Å, 1 K at 2.68 Å
O ×1 at 0.7690 0.9922 0.2691; neighbours 2 V at 1.71–2.14 Å, 4 Na at 2.53–2.75 Å
O ×1 at 0.7786 0.0065 0.7263; neighbours 2 V at 1.70–2.12 Å, 3 Na at 2.44–2.71 Å
O ×1 at 0.2125 0.9948 0.2594; neighbours 2 V at 1.71–2.11 Å, 4 Na at 2.40–2.97 Å
O ×1 at 0.2273 0.0054 0.7212; neighbours 2 V at 1.70–2.10 Å, 3 Na at 2.36–2.75 Å
O ×1 at 0.9933 0.7220 0.2109; neighbours 2 V at 1.71–2.10 Å, 3 Na at 2.35–2.89 Å
O ×1 at 0.0025 0.7384 0.7720; neighbours 2 V at 1.71–2.10 Å, 4 Na at 2.52–2.87 Å
O ×1 at 0.4885 0.7714 0.2682; neighbours 2 V at 1.71–2.16 Å, 3 Na at 2.52–2.93 Å, 1 K at 2.71 Å
O ×1 at 0.5043 0.7809 0.7198; neighbours 2 V at 1.72–2.13 Å, 2 Na at 2.36–2.87 Å, 1 K at 2.67 Å
O ×1 at 0.9885 0.2644 0.2141; neighbours 2 V at 1.70–2.12 Å, 4 Na at 2.41–2.97 Å
O ×1 at 0.9958 0.2781 0.7740; neighbours 2 V at 1.71–2.11 Å, 4 Na at 2.39–2.96 Å
O ×1 at 0.4890 0.2174 0.2750; neighbours 2 V at 1.72–2.14 Å, 3 Na at 2.40–2.95 Å, 1 K at 2.78 Å
O ×1 at 0.4956 0.2319 0.7245; neighbours 2 V at 1.71–2.12 Å, 3 Na at 2.42–2.91 Å, 1 K at 2.66 Å
O ×1 at 0.7809 0.7280 0.4881; neighbours 2 V at 1.69–2.27 Å, 3 Na at 2.38–2.84 Å, 1 K at 2.69 Å
O ×1 at 0.7178 0.7763 0.9943; neighbours 2 V at 1.68–2.17 Å, 4 Na at 2.34–3.02 Å
O ×1 at 0.2189 0.7322 0.4874; neighbours 2 V at 1.69–2.23 Å, 3 Na at 2.39–3.05 Å, 1 K at 2.73 Å
O ×1 at 0.2717 0.7719 0.9902; neighbours 2 V at 1.69–2.19 Å, 4 Na at 2.44–2.87 Å
O ×1 at 0.7757 0.2709 0.5053; neighbours 2 V at 1.70–2.25 Å, 3 Na at 2.45–2.80 Å, 1 K at 2.68 Å
O ×1 at 0.7174 0.2259 0.0007; neighbours 2 V at 1.70–2.18 Å, 4 Na at 2.39–3.00 Å
O ×1 at 0.2163 0.2730 0.4884; neighbours 2 V at 1.69–2.23 Å, 3 Na at 2.36–3.03 Å, 1 K at 2.78 Å
O ×1 at 0.2702 0.2216 0.9888; neighbours 2 V at 1.69–2.21 Å, 4 Na at 2.41–2.84 Å
Volume 432.6 Å³ per formula unit, formation energy -9017 kJ/mol

---

### CrBiO5
Space group Pca2_1 (No. 29), 56 atoms in the conventional cell
Cell: a = 14.168 Å, b = 4.865 Å, c = 12.101 Å
Cr ×4 at 0.1130 0.7336 0.3799; neighbours 4 O at 1.58–1.72 Å
Cr ×4 at 0.8746 0.8511 0.6056; neighbours 4 O at 1.57–1.75 Å
Bi ×4 at 0.7163 0.7786 0.8454; neighbours 6 O at 2.02–2.33 Å
Bi ×4 at 0.3863 0.7785 0.1714; neighbours 5 O at 2.08–2.78 Å
O ×4 at 0.1886 0.5269 0.3057; neighbours 1 Cr at 1.72 Å, 1 Bi at 2.06 Å
O ×4 at 0.5764 0.1079 0.0509; neighbours 1 Cr at 1.57 Å
O ×4 at 0.6423 0.1324 0.8385; neighbours 2 Bi at 2.02–2.11 Å
O ×4 at 0.7885 0.9658 0.6899; neighbours 1 Cr at 1.69 Å, 2 Bi at 2.33–2.78 Å
O ×4 at 0.0432 0.3196 0.1749; neighbours 1 Cr at 1.66 Å, 1 Bi at 2.27 Å
O ×4 at 0.9325 0.4343 0.9814; neighbours 1 Cr at 1.61 Å, 1 Bi at 2.61 Å
O ×4 at 0.1342 0.3737 0.7199; neighbours 2 Bi at 2.05–2.08 Å
O ×4 at 0.3238 0.0026 0.9359; neighbours 1 Cr at 1.72 Å, 1 Bi at 2.16 Å
O ×4 at 0.4675 0.8394 0.7999; neighbours 1 Cr at 1.58 Å
O ×4 at 0.6726 0.6443 0.0009; neighbours 1 Cr at 1.75 Å, 1 Bi at 2.09 Å
Volume 104.2 Å³ per formula unit, formation energy -831 kJ/mol

---

### PdBi2
Space group I4/mmm (No. 139), 6 atoms in the conventional cell
Cell: a = 3.342 Å, c = 12.921 Å
Bi ×4 at 0.0000 0.0000 0.6356; neighbours 4 Pd at 2.94 Å, 5 Bi at 3.34–3.50 Å
Pd ×2 at 0.0000 0.0000 0.0000; neighbours 8 Bi at 2.94 Å, 4 Pd at 3.34 Å
Volume 72.1 Å³ per formula unit, formation energy -56 kJ/mol

---

### K2WCl6
Space group Fm-3m (No. 225), 36 atoms in the conventional cell
Cell: a = 9.748 Å
K ×8 at 0.7500 0.2500 0.7500; neighbours 12 Cl at 3.45 Å
W ×4 at 0.0000 0.5000 0.0000; neighbours 6 Cl at 2.37 Å
Cl ×24 at 0.5000 0.0000 0.7565; neighbours 1 W at 2.37 Å, 4 K at 3.45 Å
Volume 231.6 Å³ per formula unit, formation energy -1381 kJ/mol

---

### UCO6
Space group Pbca (No. 61), 64 atoms in the conventional cell
Cell: a = 7.946 Å, b = 9.239 Å, c = 13.692 Å
U ×8 at 0.6570 0.0309 0.4154; neighbours 7 O at 1.81–3.26 Å
C ×8 at 0.7379 0.2651 0.6934; neighbours 2 O at 1.15–1.17 Å
O ×8 at 0.5709 0.6217 0.8498; neighbours 1 U at 1.81 Å
O ×8 at 0.6550 0.2785 0.9474; neighbours 2 U at 1.81–3.26 Å
O ×8 at 0.6190 0.5531 0.0503; neighbours 2 U at 2.03–2.25 Å
O ×8 at 0.6924 0.6748 0.6522; neighbours 1 C at 1.15 Å
O ×8 at 0.8319 0.8564 0.7366; neighbours 1 C at 1.17 Å, 1 U at 2.66 Å
O ×8 at 0.6136 0.5571 0.4180; neighbours 1 U at 1.84 Å
Volume 125.7 Å³ per formula unit, formation energy -1320 kJ/mol

---

### RbLiAgO2
Space group Pmmm (No. 47), 5 atoms in the conventional cell
Cell: a = 3.011 Å, b = 4.998 Å, c = 5.656 Å
Rb ×1 at 0.5000 0.5000 0.5000; neighbours 8 O at 3.19 Å
Li ×1 at 0.5000 0.0000 0.5000; neighbours 4 O at 1.98 Å
Ag ×1 at 0.5000 0.0000 0.0000; neighbours 4 O at 2.16 Å
O ×2 at 0.0000 0.0000 0.2738; neighbours 2 Li at 1.98 Å, 2 Ag at 2.16 Å, 4 Rb at 3.19 Å
Volume 85.1 Å³ per formula unit, formation energy -395 kJ/mol

---

### Mg3Si4
Space group P1 (No. 1), 14 atoms in the conventional cell
Cell: a = 4.369 Å, b = 7.744 Å, c = 7.805 Å, α = 92.55 °, β = 103.85 °, γ = 101.71 °
Mg ×1 at 0.2463 0.0052 0.5507; neighbours 6 Si at 2.76–2.85 Å, 5 Mg at 3.11–3.48 Å
Mg ×1 at 0.8332 0.3128 0.5022; neighbours 6 Si at 2.78–3.14 Å, 5 Mg at 3.19–3.34 Å
Mg ×1 at 0.7892 0.3851 0.0794; neighbours 8 Si at 2.66–3.01 Å, 3 Mg at 2.98–3.34 Å
Mg ×1 at 0.9623 0.7941 0.0987; neighbours 10 Si at 2.68–3.11 Å, 3 Mg at 3.09–3.19 Å
Mg ×1 at 0.7259 0.6681 0.6868; neighbours 7 Si at 2.75–3.08 Å, 4 Mg at 3.17–3.48 Å
Mg ×1 at 0.9477 0.1125 0.8530; neighbours 6 Si at 2.78–3.14 Å, 6 Mg at 2.98–3.48 Å
Si ×1 at 0.4323 0.5200 0.2600; neighbours 4 Si at 2.49–2.62 Å, 3 Mg at 2.66–3.01 Å
Si ×1 at 0.5853 0.0340 0.1527; neighbours 4 Si at 2.39–2.56 Å, 4 Mg at 2.80–3.14 Å
Si ×1 at 0.4328 0.3337 0.7421; neighbours 1 Si at 2.46 Å, 7 Mg at 2.68–3.08 Å
Si ×1 at 0.2887 0.5472 0.9354; neighbours 3 Si at 2.44–2.49 Å, 6 Mg at 2.77–3.11 Å
Si ×1 at 0.1899 0.1791 0.2354; neighbours 3 Si at 2.43–2.62 Å, 6 Mg at 2.72–3.14 Å
Si ×1 at 0.0639 0.6450 0.4044; neighbours 2 Si at 2.49–2.61 Å, 5 Mg at 2.68–3.01 Å
Si ×1 at 0.6145 0.8404 0.3835; neighbours 3 Si at 2.39–2.61 Å, 5 Mg at 2.76–3.11 Å
Si ×1 at 0.3813 0.8562 0.8692; neighbours 2 Si at 2.42–2.44 Å, 7 Mg at 2.77–3.00 Å
Volume 124.9 Å³ per formula unit, formation energy 86 kJ/mol